## Crystal structures (calculated, ±0.7 kcal/mol per atom)

Li7B18O
Space group Cmmm (No. 65), 52 atoms in the conventional cell
Cell: a = 8.151 Å, b = 14.074 Å, c = 4.109 Å
Li ×8 at 0.3316 0.0940 0.0000; neighbours 1 O at 1.91 Å, 4 B at 2.44–2.48 Å, 1 Li at 2.91 Å
Li ×4 at 0.0000 0.1700 0.0000; neighbours 6 B at 2.47–2.53 Å, 2 Li at 2.91 Å
Li ×2 at 0.5000 0.0000 0.5000; neighbours 2 O at 2.05 Å
B ×4 at 0.0000 0.0000 0.1997; neighbours 5 B at 1.64–1.76 Å, 2 Li at 2.53 Å
B ×8 at 0.8882 0.0608 0.5000; neighbours 5 B at 1.67–1.82 Å
B ×8 at 0.7874 0.1641 0.5000; neighbours 5 B at 1.67–1.80 Å, 2 Li at 2.48 Å
B ×8 at 0.2500 0.7500 0.2022; neighbours 5 B at 1.66–1.75 Å, 4 Li at 2.44–2.47 Å
B ×8 at 0.8969 0.2755 0.5000; neighbours 5 B at 1.68–1.80 Å
O ×2 at 0.5000 0.0000 0.0000; neighbours 6 Li at 1.91–2.05 Å
Volume 235.7 Å³ per formula unit, formation energy -245 kcal/mol

---

Li3B8O15
Space group P-62c (No. 190), 104 atoms in the conventional cell
Cell: a = 8.939 Å, c = 15.696 Å
Li ×6 at 0.6935 0.6597 0.2500; neighbours 6 O at 1.95–2.37 Å
Li ×6 at 0.4467 0.0000 0.0000; neighbours 4 O at 1.95 Å
B ×12 at 0.8413 0.4766 0.1642; neighbours 4 O at 1.42–1.59 Å
B ×2 at 0.0000 0.0000 0.2500; neighbours 3 O at 1.37 Å
B ×6 at 0.0526 0.7523 0.2500; neighbours 4 O at 1.46–1.49 Å
B ×12 at 0.1105 0.7264 0.1037; neighbours 3 O at 1.34–1.39 Å
O ×6 at 0.9442 0.5602 0.2500; neighbours 3 B at 1.49–1.59 Å, 1 Li at 2.37 Å
O ×12 at 0.9667 0.5723 0.0932; neighbours 2 B at 1.34–1.51 Å, 1 Li at 1.96 Å
O ×12 at 0.1685 0.8130 0.3230; neighbours 2 B at 1.34–1.46 Å, 1 Li at 2.13 Å
O ×6 at 0.9398 0.8262 0.2500; neighbours 2 B at 1.37–1.46 Å, 1 Li at 1.95 Å
O ×12 at 0.8050 0.3032 0.1611; neighbours 2 B at 1.42 Å, 1 Li at 2.00 Å
O ×12 at 0.2207 0.8132 0.0358; neighbours 1 B at 1.39 Å, 1 Li at 1.95 Å
Volume 271.6 Å³ per formula unit, formation energy -1422 kcal/mol

---

## Crystal structure (±0.03 eV/atom)

Li4B2O5
Space group C2/c (No. 15), 44 atoms in the conventional cell
Cell: a = 9.367 Å, b = 6.980 Å, c = 6.170 Å, β = 108.17 °
Li ×8 at 0.1312 0.2011 0.2725
Li ×8 at 0.1381 0.5218 0.4968
B ×8 at 0.0919 0.8533 0.1469
O ×8 at 0.2660 0.4202 0.3107
O ×8 at 0.0283 0.7050 0.0092
O ×4 at 0.0000 0.9570 0.2500
Volume 95.8 Å³ per formula unit, formation energy -2.543 eV/atom